# Relaxed crystal structures (calculated, from a machine-learned potential, ±0.05 eV per atom)

PrNi3Al2
Space group P6/mmm (No. 191), 6 atoms in the conventional cell
Cell: a = 5.307 Å, c = 3.796 Å
Pr ×1 at 0.0000 0.0000 0.0000
Al ×2 at 0.3333 0.6667 0.0000
Ni ×3 at 0.5000 0.0000 0.5000
Volume 92.6 Å³ per formula unit, formation energy -3.30 eV per formula unit

LaN
Space group Cm (No. 8), 4 atoms in the conventional cell
Cell: a = 5.292 Å, b = 5.230 Å, c = 3.759 Å, β = 134.63 °
La ×2 at 0.4949 0.5000 0.9676
N ×2 at 0.0046 0.5000 0.0324
Volume 37.0 Å³ per formula unit, formation energy -2.82 eV per formula unit

KI2O6
Space group Pca2_1 (No. 29), 72 atoms in the conventional cell
Cell: a = 8.245 Å, b = 7.147 Å, c = 19.796 Å
K ×4 at 0.5220 0.5190 0.1449
K ×4 at 0.5337 0.9857 0.3462
I ×4 at 0.8165 0.8262 0.4978
I ×4 at 0.7408 0.3237 0.4940
I ×4 at 0.8201 0.9771 0.1705
I ×4 at 0.7708 0.5142 0.3054
O ×4 at 0.6250 0.7406 0.5388
O ×4 at 0.9247 0.6088 0.5162
O ×4 at 0.7849 0.7878 0.4091
O ×4 at 0.6342 0.1056 0.4747
O ×4 at 0.9405 0.2245 0.4641
O ×4 at 0.7590 0.2914 0.5835
O ×4 at 0.7716 0.0925 0.2525
O ×4 at 0.6250 0.8897 0.1444
O ×4 at 0.9028 0.7745 0.2113
O ×4 at 0.7121 0.3308 0.3623
O ×4 at 0.7678 0.3793 0.2243
O ×4 at 0.5820 0.6332 0.2915
Volume 145.8 Å³ per formula unit, formation energy -4.68 eV per formula unit


# Relaxed crystal structure (±1.2 kcal/mol per atom)

### MgH16C3P3NO12
Space group P2_1/c (No. 14), 144 atoms in the conventional cell
Cell: a = 9.141 Å, b = 15.923 Å, c = 9.654 Å, β = 115.31 °
Mg ×4 at 0.5406 0.7090 0.6731; neighbours 6 O at 2.01–2.11 Å
P ×4 at 0.9451 0.9668 0.7253; neighbours 3 O at 1.50–1.57 Å, 1 C at 1.83 Å
P ×4 at 0.5433 0.8839 0.8825; neighbours 3 O at 1.50–1.57 Å, 1 C at 1.83 Å
P ×4 at 0.1755 0.7809 0.4966; neighbours 3 O at 1.50–1.57 Å, 1 C at 1.82 Å
H ×4 at 0.9244 0.1012 0.7433; neighbours 1 O at 1.00 Å
H ×4 at 0.7678 0.9212 0.8713; neighbours 1 O at 0.99 Å
H ×4 at 0.0257 0.6641 0.4304; neighbours 1 O at 0.99 Å
H ×4 at 0.8531 0.6674 0.8350; neighbours 1 O at 0.98 Å
H ×4 at 0.6948 0.7681 0.5101; neighbours 1 O at 0.97 Å
H ×4 at 0.2259 0.9348 0.9036; neighbours 1 C at 1.09 Å
H ×4 at 0.2082 0.0293 0.8043; neighbours 1 C at 1.09 Å
H ×4 at 0.2564 0.7993 0.7699; neighbours 1 C at 1.09 Å
H ×4 at 0.0518 0.8245 0.6565; neighbours 1 C at 1.09 Å
H ×4 at 0.1527 0.9526 0.5767; neighbours 1 N at 1.04 Å
H ×4 at 0.4077 0.0079 0.7464; neighbours 1 C at 1.09 Å
H ×4 at 0.4105 0.9273 0.6211; neighbours 1 C at 1.09 Å
H ×4 at 0.3988 0.6681 0.8596; neighbours 1 O at 0.97 Å
H ×4 at 0.3165 0.6118 0.7162; neighbours 1 O at 0.97 Å
H ×4 at 0.7780 0.6103 0.9176; neighbours 1 O at 0.98 Å
H ×4 at 0.7689 0.8174 0.6687; neighbours 1 O at 0.97 Å
C ×4 at 0.1647 0.9649 0.7924; neighbours 2 H at 1.09 Å, 1 N at 1.50 Å, 1 P at 1.83 Å
C ×4 at 0.3899 0.9410 0.7220; neighbours 2 H at 1.09 Å, 1 N at 1.50 Å, 1 P at 1.83 Å
C ×4 at 0.1743 0.8313 0.6659; neighbours 2 H at 1.09 Å, 1 N at 1.49 Å, 1 P at 1.82 Å
N ×4 at 0.2154 0.9225 0.6817; neighbours 1 H at 1.04 Å, 3 C at 1.49 Å
O ×4 at 0.8718 0.9684 0.5538; neighbours 1 P at 1.50 Å
O ×4 at 0.8942 0.8940 0.7955; neighbours 1 P at 1.51 Å
O ×4 at 0.9109 0.0492 0.7952; neighbours 1 H at 1.00 Å, 1 P at 1.57 Å
O ×4 at 0.5669 0.7993 0.8278; neighbours 1 P at 1.50 Å, 1 Mg at 2.01 Å
O ×4 at 0.6946 0.9412 0.9156; neighbours 1 H at 0.99 Å, 1 P at 1.57 Å
O ×4 at 0.5040 0.8848 0.0178; neighbours 1 P at 1.50 Å, 1 Mg at 2.04 Å
O ×4 at 0.3455 0.7769 0.5107; neighbours 1 P at 1.50 Å, 1 Mg at 2.10 Å
O ×4 at 0.1168 0.6913 0.5174; neighbours 1 H at 0.99 Å, 1 P at 1.57 Å
O ×4 at 0.0546 0.8243 0.3565; neighbours 1 P at 1.50 Å
O ×4 at 0.4157 0.6412 0.7770; neighbours 2 H at 0.97 Å, 1 Mg at 2.11 Å
O ×4 at 0.7513 0.6544 0.8406; neighbours 2 H at 0.98 Å, 1 Mg at 2.10 Å
O ×4 at 0.7011 0.7706 0.6125; neighbours 2 H at 0.97 Å, 1 Mg at 2.05 Å
Volume 317.6 Å³ per formula unit, formation energy −1058 kcal/mol